## Crystal structures (calculated, from a machine-learned potential, ±0.07 eV/atom)

TmNi2Ga
Space group Fm-3m (No. 225), 16 atoms in the conventional cell
Cell: a = 6.192 Å
Tm ×4 at 0.0000 0.5000 0.0000; neighbours 8 Ni at 2.68 Å, 6 Ga at 3.10 Å, 12 Tm at 4.38 Å
Ga ×4 at 0.0000 0.0000 0.0000; neighbours 8 Ni at 2.68 Å, 6 Tm at 3.10 Å
Ni ×8 at 0.2500 0.7500 0.2500; neighbours 4 Ga at 2.68 Å, 4 Tm at 2.68 Å, 6 Ni at 3.10 Å
Volume 59.4 Å³ per formula unit, formation energy -0.510 eV/atom

Tm3Ni6Ga2
Space group Im-3m (No. 229), 44 atoms in the conventional cell
Cell: a = 8.780 Å
Tm ×12 at 0.5000 0.5000 0.2103; neighbours 8 Ni at 2.74–2.99 Å, 4 Ga at 3.12 Å, 5 Tm at 3.60–3.69 Å
Ga ×8 at 0.7500 0.7500 0.2500; neighbours 6 Ni at 2.45 Å, 6 Tm at 3.12 Å
Ni ×24 at 0.8368 0.8368 0.5000; neighbours 2 Ga at 2.45 Å, 6 Ni at 2.54–2.87 Å, 4 Tm at 2.74–2.99 Å
Volume 169.2 Å³ per formula unit, formation energy -0.592 eV/atom

UNiGa5
Space group P4/mmm (No. 123), 7 atoms in the conventional cell
Cell: a = 4.209 Å, c = 6.769 Å
U ×1 at 0.0000 0.0000 0.0000; neighbours 12 Ga at 2.96–2.98 Å, 2 Ni at 3.38 Å, 4 U at 4.21 Å
Ga ×4 at 0.5000 0.0000 0.3066; neighbours 2 Ni at 2.48 Å, 7 Ga at 2.62–2.98 Å, 2 U at 2.96 Å
Ga ×1 at 0.5000 0.5000 0.0000; neighbours 8 Ga at 2.96 Å, 4 U at 2.98 Å
Ni ×1 at 0.0000 0.0000 0.5000; neighbours 8 Ga at 2.48 Å, 2 U at 3.38 Å
Volume 119.9 Å³ per formula unit, formation energy -0.452 eV/atom

UNiGa
Space group P-62m (No. 189), 9 atoms in the conventional cell
Cell: a = 6.657 Å, c = 4.011 Å
U ×3 at 0.5750 0.0000 0.5000; neighbours 6 Ni at 2.82–3.83 Å, 6 Ga at 3.01–3.17 Å, 6 U at 3.44–4.01 Å
Ga ×3 at 0.2387 0.0000 0.0000; neighbours 4 Ni at 2.56–2.59 Å, 2 Ga at 2.75 Å, 6 U at 3.01–3.17 Å
Ni ×2 at 0.3333 0.6667 0.0000; neighbours 3 Ga at 2.59 Å, 6 U at 2.82 Å
Ni ×1 at 0.0000 0.0000 0.5000; neighbours 6 Ga at 2.56 Å, 6 U at 2.83–3.83 Å
Volume 51.3 Å³ per formula unit, formation energy -0.465 eV/atom